Relaxed crystal structures (computed, ±0.03 eV per atom)

SmFe2O4
Space group R-3m (No. 166), 21 atoms in the conventional cell
Cell: a = 3.554 Å, c = 24.551 Å
Sm ×3 at 0.0000 0.0000 0.0000
Fe ×6 at 0.3333 0.6667 0.8784
O ×6 at 0.3333 0.6667 0.7945
O ×6 at 0.3333 0.6667 0.9572
Volume 89.5 Å³ per formula unit, formation energy -16.41 eV per formula unit
Same arrangement of atoms: TmFe2O4, YFe2O4

Sm3Fe5O12
Space group Ia-3d (No. 230), 160 atoms in the conventional cell
Cell: a = 12.474 Å
Sm ×24 at 0.1250 0.0000 0.2500
Fe ×16 at 0.0000 0.0000 0.0000
Fe ×24 at 0.8750 0.5000 0.7500
O ×96 at 0.2219 0.6000 0.1946
Volume 242.6 Å³ per formula unit, formation energy -50.92 eV per formula unit
Same arrangement of atoms: Gd3Al5O12, Y3Ga5O12, La3Ga5O12, La3Fe5O12

SmFeO3
Space group P2_1/m (No. 11), 20 atoms in the conventional cell
Cell: a = 6.124 Å, b = 6.730 Å, c = 7.012 Å, β = 99.46 °
Sm ×2 at 0.9309 0.7500 0.8900
Sm ×2 at 0.4446 0.7500 0.5487
Fe ×2 at 0.0000 0.0000 0.5000
Fe ×2 at 0.5000 0.5000 0.0000
O ×4 at 0.7369 0.9729 0.5919
O ×4 at 0.2030 0.5070 0.9410
O ×2 at 0.5280 0.7500 0.8781
O ×2 at 0.0835 0.7500 0.5930
Volume 71.3 Å³ per formula unit, formation energy -12.72 eV per formula unit

SrSmFeSnO6
Space group F-43m (No. 216), 40 atoms in the conventional cell
Cell: a = 7.901 Å
Sr ×4 at 0.5000 0.0000 0.0000
Sm ×4 at 0.0000 0.0000 0.0000
Fe ×4 at 0.7500 0.7500 0.7500
Sn ×4 at 0.2500 0.2500 0.2500
O ×24 at 0.9972 0.2500 0.2500
Volume 123.3 Å³ per formula unit, formation energy -25.53 eV per formula unit
Same arrangement of atoms: SrCoNdMnO6, NdEuTiNbO6, BaSrEuBiO6, CaNdEuSbO6